# Crystal structures (computed, ±0.05 eV/atom)

KBaO3
Space group Amm2 (No. 38), 10 atoms in the conventional cell
Cell: a = 5.249 Å, b = 5.386 Å, c = 6.580 Å
K ×2; neighbours 7 O at 2.69–2.98 Å
Ba ×2; neighbours 8 O at 2.55–2.79 Å
O ×2; neighbours 1 O at 1.46 Å, 3 Ba at 2.57–2.79 Å, 2 K at 2.76 Å
O ×2; neighbours 1 O at 1.46 Å, 3 Ba at 2.55–2.79 Å, 2 K at 2.69 Å
O ×2; neighbours 2 Ba at 2.63 Å, 3 K at 2.71–2.98 Å
Volume 93.0 Å³ per formula unit, formation energy -1.587 eV/atom

---

KBa4Sb3O
Space group I4/mcm (No. 140), 36 atoms in the conventional cell
Cell: a = 8.773 Å, c = 16.480 Å
K ×4; neighbours 6 Sb at 3.51–4.12 Å, 8 Ba at 4.16 Å
Ba ×16; neighbours 1 O at 2.53 Å, 5 Sb at 3.53–3.76 Å, 2 K at 4.16 Å
Sb ×8; neighbours 1 Sb at 2.90 Å, 2 K at 3.51 Å, 6 Ba at 3.53–3.76 Å
Sb ×4; neighbours 8 Ba at 3.66 Å, 2 K at 4.12 Å
O ×4; neighbours 4 Ba at 2.53 Å
Volume 317.1 Å³ per formula unit, formation energy -1.550 eV/atom

---

K6Ba3Ta12Si8O52
Space group Pm (No. 6), 81 atoms in the conventional cell
Cell: a = 7.766 Å, b = 15.610 Å, c = 9.016 Å, β = 90.01 °
K ×1; neighbours 13 O at 2.84–3.36 Å
K ×1; neighbours 15 O at 2.65–3.27 Å
K ×2; neighbours 15 O at 2.67–3.36 Å
K ×2; neighbours 13 O at 2.88–3.28 Å
Ba ×2; neighbours 13 O at 2.84–3.47 Å
Ba ×1; neighbours 13 O at 2.85–3.39 Å
Ta ×1; neighbours 6 O at 1.86–2.05 Å
Ta ×1; neighbours 6 O at 1.90–2.04 Å
Ta ×1; neighbours 6 O at 1.87–2.07 Å
Ta ×2; neighbours 6 O at 1.87–2.05 Å
Ta ×2; neighbours 6 O at 1.86–2.07 Å
Ta ×1; neighbours 6 O at 1.86–2.04 Å
Ta ×2; neighbours 6 O at 1.89–2.03 Å
Ta ×2; neighbours 6 O at 1.89–2.03 Å
Si ×2; neighbours 4 O at 1.61 Å
Si ×2; neighbours 4 O at 1.60 Å
Si ×2; neighbours 4 O at 1.61–1.63 Å
Si ×2; neighbours 4 O at 1.60–1.63 Å
O ×2; neighbours 2 Ta at 1.94–1.95 Å, 2 K at 2.69–2.89 Å
O ×2; neighbours 1 Si at 1.62 Å, 1 Ta at 2.02 Å, 1 Ba at 2.89 Å, 2 K at 3.04–3.29 Å
O ×2; neighbours 1 Si at 1.61 Å, 1 Ta at 2.02 Å, 1 Ba at 2.88 Å, 2 K at 3.03–3.29 Å
O ×2; neighbours 1 Si at 1.62 Å, 1 Ta at 2.03 Å, 2 K at 2.89–3.15 Å, 1 Ba at 2.98 Å
O ×2; neighbours 1 Si at 1.61 Å, 1 Ta at 2.03 Å, 2 K at 2.89–3.12 Å, 1 Ba at 3.02 Å
O ×2; neighbours 2 Si at 1.61 Å, 1 K at 2.79 Å
O ×2; neighbours 2 Ta at 1.93 Å, 1 Ba at 2.87 Å
O ×2; neighbours 2 Ta at 1.93 Å, 1 Ba at 2.85 Å
O ×2; neighbours 1 Si at 1.60 Å, 1 Ta at 2.05 Å, 2 Ba at 2.86–2.97 Å
O ×2; neighbours 1 Si at 1.61 Å, 1 Ta at 2.05 Å, 2 Ba at 2.85–2.94 Å
O ×1; neighbours 2 Ta at 1.90–2.07 Å, 2 Ba at 3.11 Å, 1 K at 3.36 Å
O ×1; neighbours 2 Ta at 1.87–2.02 Å, 1 K at 2.92 Å
O ×1; neighbours 2 Ta at 1.94 Å, 1 Ba at 2.85 Å
O ×2; neighbours 2 Ta at 1.86–2.04 Å, 1 K at 3.15 Å
O ×2; neighbours 2 Ta at 1.87–2.07 Å, 2 Ba at 3.05–3.47 Å, 1 K at 3.20 Å
O ×2; neighbours 1 Si at 1.60 Å, 1 Ta at 2.04 Å, 2 K at 2.87–3.19 Å, 1 Ba at 2.99 Å
O ×2; neighbours 1 Si at 1.61 Å, 1 Ta at 2.04 Å, 2 K at 2.84–3.25 Å, 1 Ba at 2.96 Å
O ×2; neighbours 1 Si at 1.60 Å, 1 Ta at 2.03 Å, 1 Ba at 2.87 Å, 2 K at 3.02–3.34 Å
O ×2; neighbours 1 Si at 1.61 Å, 1 Ta at 2.03 Å, 1 Ba at 2.84 Å, 2 K at 3.02–3.36 Å
O ×2; neighbours 2 Si at 1.63 Å, 2 K at 2.78–2.81 Å
O ×2; neighbours 2 Ta at 1.93–1.96 Å, 2 K at 2.67–2.89 Å
O ×2; neighbours 1 Si at 1.61 Å, 1 Ta at 2.02 Å, 4 K at 2.90–3.21 Å
O ×2; neighbours 1 Si at 1.61 Å, 1 Ta at 2.03 Å, 4 K at 2.88–3.27 Å
O ×1; neighbours 2 Ta at 1.86–2.04 Å, 2 K at 3.16 Å, 1 Ba at 3.39 Å
O ×1; neighbours 2 Ta at 1.86–2.05 Å, 2 K at 3.19 Å
O ×1; neighbours 2 Ta at 1.95 Å, 2 K at 2.65–2.91 Å
O ×1; neighbours 2 Ta at 1.95 Å, 2 K at 2.69–2.89 Å
O ×2; neighbours 2 Ta at 1.89–2.02 Å, 2 K at 2.90–3.12 Å
O ×2; neighbours 2 Ta at 1.89–2.03 Å, 1 Ba at 3.06 Å, 2 K at 3.22–3.28 Å
O ×1; neighbours 2 Ta at 1.94 Å, 1 Ba at 2.87 Å
Volume 1093.1 Å³ per formula unit, formation energy -3.143 eV/atom

---

KBaYSi2O7
Space group P2_1/c (No. 14), 48 atoms in the conventional cell
Cell: a = 9.728 Å, b = 5.697 Å, c = 14.158 Å, β = 117.01 °
K ×4; neighbours 9 O at 2.74–3.15 Å
Ba ×4; neighbours 11 O at 2.70–3.52 Å
Y ×4; neighbours 6 O at 2.19–2.30 Å
Si ×4; neighbours 4 O at 1.61–1.66 Å
Si ×4; neighbours 4 O at 1.61–1.67 Å
O ×4; neighbours 1 Si at 1.63 Å, 1 Y at 2.30 Å, 1 K at 2.81 Å, 2 Ba at 2.82–2.89 Å
O ×4; neighbours 1 Si at 1.62 Å, 1 Y at 2.30 Å, 3 Ba at 2.81–2.95 Å
O ×4; neighbours 1 Si at 1.62 Å, 1 Y at 2.22 Å, 1 Ba at 2.70 Å, 1 K at 3.15 Å
O ×4; neighbours 1 Si at 1.61 Å, 1 Y at 2.19 Å, 3 K at 2.85–3.05 Å
O ×4; neighbours 2 Si at 1.66 Å, 2 K at 2.74–3.08 Å, 1 Ba at 3.52 Å
O ×4; neighbours 1 Si at 1.61 Å, 1 Y at 2.23 Å, 2 Ba at 2.87–3.33 Å, 1 K at 3.04 Å
O ×4; neighbours 1 Si at 1.63 Å, 1 Y at 2.26 Å, 2 Ba at 2.75–3.01 Å, 1 K at 3.02 Å
Volume 174.8 Å³ per formula unit, formation energy -3.384 eV/atom

---

K4BaU3O12
Space group Im-3m (No. 229), 40 atoms in the conventional cell
Cell: a = 8.784 Å
K ×8; neighbours 12 O at 3.11 Å
Ba ×2; neighbours 6 O at 2.49 Å
U ×6; neighbours 6 O at 1.90–2.20 Å
O ×12; neighbours 2 U at 2.20 Å, 4 K at 3.11 Å
O ×12; neighbours 1 U at 1.90 Å, 1 Ba at 2.49 Å, 4 K at 3.12 Å
Volume 338.9 Å³ per formula unit, formation energy -3.014 eV/atom

---

KBaP
Space group F-43m (No. 216), 12 atoms in the conventional cell
Cell: a = 7.239 Å
K ×4; neighbours 4 P at 3.13 Å, 4 Ba at 3.13 Å
Ba ×4; neighbours 4 K at 3.13 Å, 6 P at 3.62 Å, 12 Ba at 5.12 Å
P ×4; neighbours 4 K at 3.13 Å, 6 Ba at 3.62 Å
Volume 94.8 Å³ per formula unit, formation energy -0.421 eV/atom